## Crystal structures (calculated, ±0.7 kcal/mol per atom)

### PbMnO3
Space group C2/c (No. 15), 60 atoms in the conventional cell
Cell: a = 5.449 Å, b = 9.475 Å, c = 13.513 Å, β = 91.63 °
Mn ×4 at 0.5000 0.5000 0.0000; neighbours 6 O at 1.89–1.93 Å
Mn ×8 at 0.5134 0.1614 0.1563; neighbours 6 O at 1.87–1.94 Å, 1 Mn at 2.54 Å
Pb ×4 at 0.0000 0.0075 0.7500; neighbours 10 O at 2.45–2.85 Å
Pb ×8 at 0.5021 0.1696 0.9131; neighbours 12 O at 2.47–3.06 Å
O ×4 at 0.0000 0.4878 0.7500; neighbours 2 Mn at 1.90 Å, 4 Pb at 2.73–2.80 Å
O ×8 at 0.7762 0.2646 0.7397; neighbours 2 Mn at 1.87–1.92 Å, 4 Pb at 2.68–2.95 Å
O ×8 at 0.9547 0.1721 0.9253; neighbours 2 Mn at 1.93 Å, 4 Pb at 2.47–2.99 Å
O ×8 at 0.6998 0.4195 0.9023; neighbours 2 Mn at 1.89–1.93 Å, 4 Pb at 2.45–3.06 Å
O ×8 at 0.2071 0.4260 0.9367; neighbours 2 Mn at 1.90–1.92 Å, 3 Pb at 2.52–2.94 Å
Volume 58.1 Å³ per formula unit, formation energy -178 kcal/mol

### Na3LaAs2O8
Space group P1 (No. 1), 14 atoms in the conventional cell
Cell: a = 5.511 Å, b = 5.558 Å, c = 6.916 Å, α = 85.59 °, β = 85.39 °, γ = 64.93 °
Na ×1 at 0.6994 0.6447 0.1695; neighbours 5 O at 2.25–2.71 Å
Na ×1 at 0.2964 0.3600 0.8322; neighbours 5 O at 2.25–2.64 Å
Na ×1 at 0.9989 0.0005 0.9988; neighbours 6 O at 2.32–2.42 Å
La ×1 at 0.0029 0.9998 0.4983; neighbours 8 O at 2.44–3.00 Å
As ×1 at 0.6583 0.6501 0.7056; neighbours 4 O at 1.67–1.69 Å
As ×1 at 0.3427 0.3488 0.2948; neighbours 4 O at 1.67–1.69 Å
O ×1 at 0.8156 0.7600 0.8502; neighbours 1 As at 1.68 Å, 3 Na at 2.32–2.64 Å, 1 La at 3.00 Å
O ×1 at 0.1893 0.2302 0.1534; neighbours 1 As at 1.68 Å, 3 Na at 2.32–2.71 Å, 1 La at 2.94 Å
O ×1 at 0.7594 0.3181 0.7458; neighbours 1 As at 1.69 Å, 2 Na at 2.42–2.49 Å, 1 La at 2.44 Å
O ×1 at 0.2388 0.6803 0.2497; neighbours 1 As at 1.69 Å, 2 Na at 2.41–2.48 Å, 1 La at 2.44 Å
O ×1 at 0.3232 0.7807 0.7534; neighbours 1 As at 1.69 Å, 2 Na at 2.36–2.42 Å, 1 La at 2.46 Å
O ×1 at 0.6778 0.2208 0.2472; neighbours 1 As at 1.69 Å, 2 Na at 2.36–2.43 Å, 1 La at 2.46 Å
O ×1 at 0.7312 0.7312 0.4770; neighbours 1 As at 1.67 Å, 1 Na at 2.25 Å, 1 La at 2.54 Å
O ×1 at 0.2661 0.2749 0.5242; neighbours 1 As at 1.67 Å, 1 Na at 2.25 Å, 1 La at 2.54 Å
Volume 191.0 Å³ per formula unit, formation energy -737 kcal/mol